# Relaxed crystal structure (computed, ±0.7 kcal/mol per atom)

### Mg16Al12I
Space group I-43m (No. 217), 58 atoms in the conventional cell
Cell: a = 10.574 Å
Mg ×8 at 0.6649 0.6649 0.6649; neighbours 1 I at 3.02 Å, 3 Mg at 3.07 Å, 6 Al at 3.10 Å
Mg ×24 at 0.4534 0.8586 0.8586; neighbours 5 Al at 2.87–3.12 Å, 7 Mg at 3.07–3.20 Å
Al ×24 at 0.2169 0.5944 0.5944; neighbours 3 Al at 2.82 Å, 7 Mg at 2.87–3.12 Å
I ×2 at 0.5000 0.5000 0.5000; neighbours 4 Mg at 3.02 Å
Volume 591.1 Å³ per formula unit, formation energy 7 kcal/mol